Relaxed crystal structures (calculated, ±0.05 eV per atom)

### KMg14Ti
Space group P-6m2 (No. 187), 16 atoms in the conventional cell
Cell: a = 6.520 Å, c = 10.342 Å
K ×1 at 0.0000 0.0000 0.5000; neighbours 12 Mg at 3.26–3.34 Å
Mg ×3 at 0.9965 0.4983 0.0000; neighbours 10 Mg at 3.06–3.29 Å, 2 Ti at 3.26 Å
Mg ×3 at 0.0101 0.5051 0.5000; neighbours 10 Mg at 3.16–3.36 Å, 2 K at 3.26 Å
Mg ×6 at 0.1663 0.8337 0.2330; neighbours 1 Ti at 3.06 Å, 10 Mg at 3.06–3.33 Å, 1 K at 3.34 Å
Mg ×2 at 0.6667 0.3333 0.2560; neighbours 12 Mg at 3.18–3.27 Å
Ti ×1 at 0.0000 0.0000 0.0000; neighbours 12 Mg at 3.06–3.26 Å
Volume 380.7 Å³ per formula unit, formation energy 2.29 eV per formula unit
Same arrangement of atoms: Mg14NbCd, Mg14WBi, SrMg14Ti, Mg14AlSi

### KMg6Ti
Space group P4/mmm (No. 123), 8 atoms in the conventional cell
Cell: a = 6.755 Å, c = 4.400 Å
K ×1 at 0.0000 0.0000 0.5000; neighbours 12 Mg at 3.38–3.46 Å, 2 K at 4.40 Å
Mg ×2 at 0.5000 0.0000 0.5000; neighbours 8 Mg at 3.26 Å, 2 Ti at 3.38 Å, 2 K at 3.38 Å
Mg ×4 at 0.2793 0.7207 0.0000; neighbours 6 Mg at 2.98–3.26 Å, 2 Ti at 3.05 Å, 2 K at 3.46 Å
Ti ×1 at 0.5000 0.5000 0.5000; neighbours 12 Mg at 3.05–3.38 Å
Volume 200.7 Å³ per formula unit, formation energy 1.93 eV per formula unit
Same arrangement of atoms: BaMg6W, BaMg6Nb, KMg6Nb, RbMg6Mo

### KMg6V
Space group P4/mmm (No. 123), 8 atoms in the conventional cell
Cell: a = 7.808 Å, c = 3.285 Å
K ×1 at 0.5000 0.5000 0.5000; neighbours 2 K at 3.29 Å, 12 Mg at 3.61–3.90 Å
Mg ×2 at 0.0000 0.5000 0.5000; neighbours 10 Mg at 3.24–3.29 Å, 2 K at 3.90 Å
Mg ×4 at 0.7909 0.2091 0.0000; neighbours 2 V at 2.83 Å, 8 Mg at 3.24–3.29 Å, 2 K at 3.61 Å
V ×1 at 0.0000 0.0000 0.5000; neighbours 8 Mg at 2.83 Å, 2 V at 3.29 Å
Volume 200.3 Å³ per formula unit, formation energy 2.17 eV per formula unit
Same arrangement of atoms: CsMg6Ti, RbMg6V

### KMg6V
Space group Pmm2 (No. 25), 8 atoms in the conventional cell
Cell: a = 5.114 Å, b = 7.029 Å, c = 5.477 Å
K ×1 at 0.0000 0.5000 0.4397; neighbours 14 Mg at 3.37–4.04 Å
Mg ×2 at 0.5000 0.2069 0.5819; neighbours 6 Mg at 2.91–3.22 Å, 2 V at 3.05–3.15 Å, 2 K at 3.37 Å
Mg ×1 at 0.5000 0.5000 0.0111; neighbours 6 Mg at 3.13–3.28 Å, 4 K at 3.47–4.04 Å, 2 V at 3.54 Å
Mg ×2 at 0.0000 0.2129 0.9399; neighbours 7 Mg at 2.99–3.28 Å, 2 V at 3.08 Å, 2 K at 3.40 Å
Mg ×1 at 0.0000 0.0000 0.4119; neighbours 8 Mg at 2.99–3.26 Å, 2 V at 3.10 Å, 2 K at 3.52 Å
V ×1 at 0.5000 0.0000 0.0930; neighbours 12 Mg at 3.05–3.54 Å
Volume 196.9 Å³ per formula unit, formation energy 2.50 eV per formula unit